Crystal structure (calculated, machine-learned potential, ±6 kJ/mol per atom)

LiAc2Sn
Space group Fm-3m (No. 225), 16 atoms in the conventional cell
Cell: a = 8.020 Å
Li ×4 at 0.5000 0.0000 0.5000
Ac ×8 at 0.7500 0.7500 0.2500
Sn ×4 at 0.0000 0.0000 0.5000
Volume 129.0 Å³ per formula unit, formation energy -162 kJ/mol